Polymorphs of Mg5In (calculated, from a machine-learned potential, ±7 meV/atom)

A) Amm2, 135.2 Å³ per formula unit, relative energy 6 meV/atom; a = 5.135 Å, b = 3.240 Å, c = 16.258 Å
   Mg (0.500, 0.500, 0.500): 12 Mg at 3.14–3.24 Å
   Mg (0.500, 0.500, 0.168): 8 Mg at 3.15–3.24 Å, 4 In at 3.16 Å
   Mg (0.500, 0.000, 0.334): 10 Mg at 3.14–3.24 Å, 2 In at 3.15 Å
   Mg (0.000, 0.500, 0.055): 10 Mg at 3.15–3.24 Å, 2 In at 3.16 Å
   Mg (0.000, 0.500, 0.387): 2 In at 3.13 Å, 10 Mg at 3.15–3.24 Å
   In (0.000, 0.000, 0.222): 10 Mg at 3.13–3.16 Å, 2 In at 3.24 Å
B) P-62m, 134.8 Å³ per formula unit, relative energy 0 meV/atom; a = 5.502 Å, c = 5.142 Å
   Mg (0.000, 0.667, 0.500): 2 In at 3.16 Å, 10 Mg at 3.16–3.18 Å
   Mg (0.333, 0.667, 0.000): 9 Mg at 3.16–3.18 Å, 3 In at 3.18 Å
   In (0.000, 0.000, 0.000): 12 Mg at 3.16–3.18 Å
C) Cm, 135.6 Å³ per formula unit, relative energy 8 meV/atom; a = 11.674 Å, b = 3.225 Å, c = 7.481 Å, β = 105.6 °
   Mg (0.500, 0.500, 0.000): 10 Mg at 3.16–3.23 Å, 2 In at 3.16 Å
   Mg (0.722, 0.000, 0.945): 10 Mg at 3.13–3.23 Å, 2 In at 3.17 Å
   Mg (0.832, 0.500, 0.668): 11 Mg at 3.15–3.23 Å, 1 In at 3.17 Å
   Mg (0.554, 0.500, 0.608): 2 In at 3.13 Å, 10 Mg at 3.15–3.23 Å
   Mg (0.669, 0.000, 0.333): 9 Mg at 3.13–3.23 Å, 3 In at 3.17 Å
   In (0.890, 0.500, 0.278): 10 Mg at 3.13–3.17 Å, 2 In at 3.23 Å
D) R32, 135.1 Å³ per formula unit, relative energy 0 meV/atom; a = 5.479 Å, c = 15.582 Å
   Mg (0.666, 0.000, 0.500): 10 Mg at 3.16–3.19 Å, 2 In at 3.17 Å
   Mg (0.667, 0.333, 0.666): 3 In at 3.16 Å, 9 Mg at 3.16–3.19 Å
   In (0.667, 0.333, 0.333): 12 Mg at 3.16 Å


Polymorphs of Mg5Pb (±0.9 kcal/mol)

1) R32, 140.0 Å³ per formula unit, relative energy 0.0 kcal/mol; a = 5.552 Å, c = 15.727 Å
   Mg (0.664, 0.998, 0.667): 10 Mg at 3.18–3.23 Å, 2 Pb at 3.21 Å
   Mg (0.333, 0.667, 0.498): 9 Mg at 3.18–3.23 Å, 3 Pb at 3.21 Å
   Pb (0.000, 0.000, 0.500): 12 Mg at 3.21 Å

2) Cm, 140.9 Å³ per formula unit, relative energy 1.1 kcal/mol; a = 11.776 Å, b = 3.297 Å, c = 7.539 Å, β = 105.8 °
   Mg (0.003, 0.000, 0.996): 10 Mg at 3.13–3.30 Å, 2 Pb at 3.25 Å
   Mg (0.219, 0.500, 0.940): 10 Mg at 3.16–3.30 Å, 2 Pb at 3.24 Å
   Mg (0.331, 0.000, 0.672): 11 Mg at 3.15–3.30 Å, 1 Pb at 3.22 Å
   Mg (0.055, 0.000, 0.611): 10 Mg at 3.13–3.30 Å, 2 Pb at 3.18 Å
   Mg (0.168, 0.500, 0.335): 3 Pb at 3.18–3.22 Å, 9 Mg at 3.20–3.30 Å
   Pb (0.390, 0.000, 0.279): 10 Mg at 3.18–3.25 Å, 2 Pb at 3.30 Å

3) P-62m, 140.4 Å³ per formula unit, relative energy 0.4 kcal/mol; a = 5.572 Å, c = 5.221 Å
   Mg (0.000, 0.660, 0.500): 10 Mg at 3.19–3.28 Å, 2 Pb at 3.22 Å
   Mg (0.333, 0.667, 0.000): 9 Mg at 3.19–3.22 Å, 3 Pb at 3.22 Å
   Pb (0.000, 0.000, 0.000): 12 Mg at 3.22 Å

4) Amm2, 140.6 Å³ per formula unit, relative energy 0.8 kcal/mol; a = 5.172 Å, b = 3.313 Å, c = 16.415 Å
   Mg (0.000, 0.000, 0.000): 12 Mg at 3.16–3.31 Å
   Mg (0.000, 0.500, 0.166): 8 Mg at 3.19–3.31 Å, 4 Pb at 3.21 Å
   Mg (0.000, 0.000, 0.337): 10 Mg at 3.16–3.31 Å, 2 Pb at 3.19 Å
   Mg (0.500, 0.500, 0.052): 10 Mg at 3.14–3.31 Å, 2 Pb at 3.26 Å
   Mg (0.500, 0.500, 0.389): 10 Mg at 3.14–3.31 Å, 2 Pb at 3.19 Å
   Pb (0.500, 0.000, 0.223): 10 Mg at 3.19–3.26 Å, 2 Pb at 3.31 Å


Polymorphs of Mg5Si2N6 (±8 kJ/mol)

A) P1, 143.1 Å³ per formula unit, energy above the lowest 0.0 kJ/mol
   Mg: 4 to 5 N at 1.97–2.63 Å
   Si: 4 N at 1.70–1.80 Å
   N: 1 to 2 Si at 1.70–1.80 Å, 2 to 5 Mg at 1.97–2.63 Å

B) C2/c, 144.9 Å³ per formula unit, energy above the lowest 103.3 kJ/mol
   Mg: 4 to 5 N at 2.02–2.42 Å
   Si: 4 N at 1.70–1.78 Å, 1 Si at 2.37 Å
   N: 1 to 2 Si at 1.70–1.78 Å, 3 to 5 Mg at 2.02–2.42 Å